Crystal structures (computed, from a machine-learned potential, ±0.03 eV per atom)

Na3Ta2Nb2Si5PO24
Space group P1 (No. 1), 111 atoms in the conventional cell
Cell: a = 8.786 Å, b = 8.806 Å, c = 22.076 Å, α = 89.49 °, β = 89.92 °, γ = 60.10 °
Na: neighbours 6 to 8 O at 2.32–2.85 Å
Ta: neighbours 6 O at 1.89–2.08 Å
Nb: neighbours 6 O at 1.87–2.11 Å
Si: neighbours 4 O at 1.60–1.64 Å
P: neighbours 4 O at 1.52–1.54 Å
O: neighbours 0 to 1 Si at 1.60–1.64 Å, 0 to 1 Ta at 1.89–2.08 Å, 0 to 2 Na at 2.32–2.85 Å, 0 to 1 Nb at 1.87–2.11 Å, 0 to 1 P at 1.52–1.54 Å
Volume 493.5 Å³ per formula unit, formation energy -108.78 eV per formula unit

LiSi6O12
Space group P1 (No. 1), 19 atoms in the conventional cell
Cell: a = 5.014 Å, b = 7.030 Å, c = 7.294 Å, α = 98.13 °, β = 108.76 °, γ = 106.69 °
Li ×1 at 0.7794 0.4563 0.0582; neighbours 4 O at 1.84–2.05 Å
Si ×1 at 0.6824 0.3022 0.6330; neighbours 4 O at 1.59–1.65 Å
Si ×1 at 0.2029 0.1323 0.7919; neighbours 4 O at 1.61–1.63 Å
Si ×1 at 0.2830 0.6840 0.3441; neighbours 4 O at 1.60–1.63 Å
Si ×1 at 0.7952 0.8889 0.2108; neighbours 4 O at 1.59–1.64 Å
Si ×1 at 0.7035 0.7382 0.7727; neighbours 4 O at 1.61–1.64 Å
Si ×1 at 0.2541 0.2384 0.2048; neighbours 4 O at 1.67–1.78 Å
O ×1 at 0.4053 0.6902 0.5773; neighbours 2 Si at 1.60 Å
O ×1 at 0.6390 0.8149 0.9675; neighbours 2 Si at 1.61–1.63 Å
O ×1 at 0.5720 0.3202 0.4075; neighbours 2 Si at 1.59–1.67 Å
O ×1 at 0.4202 0.2586 0.0227; neighbours 2 Si at 1.63–1.78 Å, 1 Li at 1.84 Å
O ×1 at 0.7559 0.5213 0.7904; neighbours 2 Si at 1.64–1.65 Å, 1 Li at 2.04 Å
O ×1 at 0.9945 0.8962 0.7568; neighbours 2 Si at 1.61 Å
O ×1 at 0.9695 0.7287 0.2737; neighbours 2 Si at 1.63–1.64 Å, 1 Li at 2.05 Å
O ×1 at 0.5305 0.8484 0.2965; neighbours 2 Si at 1.60 Å
O ×1 at 0.9888 0.2555 0.6983; neighbours 2 Si at 1.60 Å
O ×1 at 0.4324 0.1312 0.6778; neighbours 2 Si at 1.62 Å
O ×1 at 0.0027 0.1246 0.3056; neighbours 2 Si at 1.59–1.72 Å
O ×1 at 0.1752 0.4566 0.2014; neighbours 2 Si at 1.61–1.69 Å, 1 Li at 1.92 Å
Volume 225.3 Å³ per formula unit, formation energy -55.75 eV per formula unit

BaCoSe2O6
Space group Pnma (No. 62), 40 atoms in the conventional cell
Cell: a = 15.013 Å, b = 5.468 Å, c = 7.192 Å
Ba ×4 at 0.8823 0.2500 0.9210; neighbours 10 O at 2.77–3.54 Å
Co ×4 at 0.6250 0.2500 0.7930; neighbours 6 O at 2.07–2.14 Å
Se ×4 at 0.4855 0.2500 0.1287; neighbours 3 O at 1.68–1.70 Å
Se ×4 at 0.2680 0.2500 0.0346; neighbours 3 O at 1.69 Å
O ×8 at 0.4754 0.0119 0.2796; neighbours 1 Se at 1.70 Å, 1 Co at 2.14 Å, 2 Ba at 2.77–2.88 Å
O ×4 at 0.5942 0.2500 0.0739; neighbours 1 Se at 1.68 Å, 1 Co at 2.07 Å
O ×8 at 0.2735 0.0096 0.1820; neighbours 1 Se at 1.69 Å, 1 Co at 2.09 Å, 2 Ba at 2.83–3.54 Å
O ×4 at 0.1567 0.2500 0.9889; neighbours 1 Se at 1.70 Å, 1 Co at 2.08 Å, 2 Ba at 2.87 Å
Volume 147.6 Å³ per formula unit, formation energy -16.60 eV per formula unit

Li2CoSi4O10
Space group P-1 (No. 2), 34 atoms in the conventional cell
Cell: a = 6.684 Å, b = 7.463 Å, c = 9.346 Å, α = 105.66 °, β = 97.84 °, γ = 115.61 °
Li ×2 at 0.7201 0.8154 0.0487; neighbours 4 O at 1.95–2.17 Å
Li ×2 at 0.3028 0.7678 0.5517; neighbours 4 O at 1.86–2.43 Å
Co ×2 at 0.2046 0.1105 0.4263; neighbours 5 O at 2.01–2.27 Å
Si ×2 at 0.9735 0.2336 0.1806; neighbours 4 O at 1.57–1.64 Å
Si ×2 at 0.9193 0.6177 0.2799; neighbours 4 O at 1.60–1.65 Å
Si ×2 at 0.4521 0.5909 0.2306; neighbours 4 O at 1.58–1.65 Å
Si ×2 at 0.2942 0.8598 0.1470; neighbours 4 O at 1.57–1.65 Å
O ×2 at 0.7668 0.1059 0.0155; neighbours 2 Si at 1.63 Å, 1 Li at 2.17 Å
O ×2 at 0.0549 0.6765 0.1552; neighbours 2 Si at 1.61 Å
O ×2 at 0.9312 0.4101 0.3008; neighbours 2 Si at 1.64 Å, 1 Li at 2.43 Å
O ×2 at 0.6535 0.5380 0.1935; neighbours 2 Si at 1.61 Å
O ×2 at 0.2169 0.3578 0.1412; neighbours 2 Si at 1.64 Å, 1 Li at 2.11 Å
O ×2 at 0.4537 0.7423 0.1305; neighbours 2 Si at 1.65 Å, 1 Li at 1.95 Å
O ×2 at 0.0270 0.8105 0.4439; neighbours 1 Si at 1.60 Å, 2 Co at 2.10–2.27 Å, 1 Li at 2.17 Å
O ×2 at 0.9642 0.0525 0.2399; neighbours 1 Si at 1.57 Å, 1 Li at 2.00 Å, 1 Co at 2.01 Å
O ×2 at 0.5865 0.9278 0.7060; neighbours 1 Si at 1.57 Å, 1 Li at 1.86 Å, 1 Co at 2.05 Å
O ×2 at 0.5146 0.3019 0.5910; neighbours 1 Si at 1.58 Å, 1 Co at 2.02 Å, 1 Li at 2.04 Å
Volume 193.6 Å³ per formula unit, formation energy -47.61 eV per formula unit


Crystal structures (±5 kJ/mol per atom)

KH2PO4
Space group P2_1 (No. 4), 16 atoms in the conventional cell
Cell: a = 5.934 Å, b = 4.500 Å, c = 7.364 Å, β = 98.87 °
K ×2; neighbours 8 O at 2.75–3.03 Å
P ×2; neighbours 4 O at 1.50–1.58 Å
H ×2; neighbours 1 O at 1.01 Å
H ×2; neighbours 1 O at 1.01 Å
O ×2; neighbours 1 H at 1.01 Å, 1 P at 1.58 Å, 2 K at 2.79–3.03 Å
O ×2; neighbours 1 P at 1.50 Å, 2 K at 2.78–2.93 Å
O ×2; neighbours 1 P at 1.50 Å, 2 K at 2.75–2.83 Å
O ×2; neighbours 1 H at 1.01 Å, 1 P at 1.58 Å, 2 K at 2.83 Å
Volume 97.1 Å³ per formula unit, formation energy -1583 kJ/mol

CaZn2N2
Space group P-3m1 (No. 164), 5 atoms in the conventional cell
Cell: a = 3.451 Å, c = 5.972 Å
Ca ×1; neighbours 6 N at 2.53 Å
Zn ×2; neighbours 4 N at 2.08–2.26 Å
N ×2; neighbours 4 Zn at 2.08–2.26 Å, 3 Ca at 2.53 Å
Volume 61.6 Å³ per formula unit, formation energy -251 kJ/mol
Same arrangement of atoms: Y2SO2, Li2ZrN2, Cu2DyS2, Cu2TmS2

TlCuThSe3
Space group Cmcm (No. 63), 24 atoms in the conventional cell
Cell: a = 4.163 Å, b = 14.174 Å, c = 10.814 Å
Th ×4; neighbours 6 Se at 2.88–2.90 Å
Tl ×4; neighbours 8 Se at 3.27–3.76 Å
Cu ×4; neighbours 4 Se at 2.46–2.54 Å
Se ×8; neighbours 1 Cu at 2.46 Å, 2 Th at 2.90 Å, 3 Tl at 3.35–3.76 Å
Se ×4; neighbours 2 Cu at 2.54 Å, 2 Th at 2.88 Å, 2 Tl at 3.27 Å
Volume 159.5 Å³ per formula unit, formation energy -700 kJ/mol

Mg3Hf
Space group Pm-3m (No. 221), 4 atoms in the conventional cell
Cell: a = 4.412 Å
Hf ×1; neighbours 12 Mg at 3.12 Å
Mg ×3; neighbours 8 Mg at 3.12 Å, 4 Hf at 3.12 Å
Volume 85.9 Å³ per formula unit, formation energy 50 kJ/mol
Same arrangement of atoms: Dy3Y, Fe3Al, Na3Hf, YHo3

CeReO4
Space group P2_1/c (No. 14), 24 atoms in the conventional cell
Cell: a = 7.768 Å, b = 5.492 Å, c = 7.699 Å, β = 104.16 °
Ce ×4; neighbours 8 O at 2.36–3.36 Å
Re ×4; neighbours 6 O at 1.87–2.01 Å
O ×4; neighbours 2 Re at 1.87 Å
O ×4; neighbours 2 Re at 1.94 Å, 2 Ce at 2.80–3.36 Å
O ×4; neighbours 1 Re at 1.98 Å, 3 Ce at 2.37–2.49 Å
O ×4; neighbours 1 Re at 2.01 Å, 3 Ce at 2.36–2.41 Å
Volume 79.6 Å³ per formula unit, formation energy -1482 kJ/mol

Rb2HoCl5
Space group Pnma (No. 62), 32 atoms in the conventional cell
Cell: a = 9.230 Å, b = 7.264 Å, c = 14.543 Å
Rb ×4; neighbours 10 Cl at 3.28–3.73 Å
Rb ×4; neighbours 10 Cl at 3.18–3.70 Å
Ho ×4; neighbours 6 Cl at 2.54–2.70 Å
Cl ×4; neighbours 1 Ho at 2.57 Å, 4 Rb at 3.28–3.73 Å
Cl ×8; neighbours 1 Ho at 2.54 Å, 4 Rb at 3.38–3.70 Å
Cl ×4; neighbours 1 Ho at 2.62 Å, 4 Rb at 3.18–3.67 Å
Cl ×4; neighbours 2 Ho at 2.70 Å, 4 Rb at 3.54–3.72 Å
Volume 243.7 Å³ per formula unit, formation energy -1931 kJ/mol

SrZrF6
Space group Cmme (No. 67), 32 atoms in the conventional cell
Cell: a = 7.504 Å, b = 10.888 Å, c = 5.303 Å
Sr ×4; neighbours 10 F at 2.46–2.87 Å
Zr ×4; neighbours 8 F at 2.02–2.21 Å
F ×16; neighbours 1 Zr at 2.02 Å, 2 Sr at 2.46–2.87 Å
F ×8; neighbours 2 Zr at 2.21 Å, 1 Sr at 2.47 Å
Volume 108.3 Å³ per formula unit, formation energy -3184 kJ/mol

La2Cd17
Space group P6_3/mmc (No. 194), 38 atoms in the conventional cell
Cell: a = 9.967 Å, c = 9.774 Å
La ×2; neighbours 18 Cd at 3.47–3.87 Å, 2 La at 4.89 Å
La ×2; neighbours 20 Cd at 3.41–3.77 Å
Cd ×4; neighbours 13 Cd at 2.95–3.32 Å, 1 La at 3.41 Å
Cd ×6; neighbours 10 Cd at 2.90–3.04 Å, 2 La at 3.77 Å
Cd ×12; neighbours 10 Cd at 2.89–3.32 Å, 2 La at 3.47–3.55 Å
Cd ×12; neighbours 9 Cd at 2.83–3.22 Å, 3 La at 3.54–3.87 Å
Volume 420.4 Å³ per formula unit, formation energy -410 kJ/mol
Same arrangement of atoms: Mg17Ce2, Tm2Zn17, Y2Ni17, Er2Ni17